# Relaxed crystal structure (computed, ±0.03 eV per atom)

NaCuFe2V3O12
Space group P1 (No. 1), 38 atoms in the conventional cell
Cell: a = 6.636 Å, b = 8.186 Å, c = 9.787 Å, α = 107.22 °, β = 104.02 °, γ = 102.13 °
Na ×1 at 0.5552 0.0151 0.5436; neighbours 6 O at 2.22–3.01 Å
Na ×1 at 0.0254 0.9643 0.4326; neighbours 7 O at 2.26–2.98 Å
V ×1 at 0.6148 0.5935 0.3334; neighbours 4 O at 1.63–1.77 Å
V ×1 at 0.3845 0.4054 0.6659; neighbours 4 O at 1.62–1.77 Å
V ×1 at 0.7237 0.1639 0.2601; neighbours 5 O at 1.66–2.71 Å
V ×1 at 0.2693 0.8365 0.7372; neighbours 4 O at 1.66–1.78 Å
V ×1 at 0.9089 0.2321 0.8763; neighbours 4 O at 1.69–1.76 Å
V ×1 at 0.0890 0.7715 0.1256; neighbours 4 O at 1.69–1.74 Å
Fe ×1 at 0.8787 0.4487 0.6063; neighbours 6 O at 1.90–2.10 Å
Fe ×1 at 0.1189 0.5476 0.3899; neighbours 6 O at 1.91–2.09 Å
Fe ×1 at 0.5450 0.7041 0.0138; neighbours 6 O at 1.92–2.07 Å
Fe ×1 at 0.4541 0.2979 0.9855; neighbours 6 O at 1.92–2.05 Å
Cu ×1 at 0.2122 0.2053 0.1915; neighbours 5 O at 1.91–2.27 Å
Cu ×1 at 0.7657 0.7796 0.7870; neighbours 5 O at 1.92–2.14 Å
O ×1 at 0.6866 0.8094 0.4217; neighbours 1 V at 1.63 Å, 2 Na at 2.22–2.30 Å
O ×1 at 0.3342 0.1914 0.5808; neighbours 1 V at 1.62 Å, 2 Na at 2.26–2.28 Å
O ×1 at 0.5790 0.5551 0.1420; neighbours 1 V at 1.75 Å, 2 Fe at 2.00–2.05 Å
O ×1 at 0.4158 0.4450 0.8565; neighbours 1 V at 1.75 Å, 2 Fe at 1.99–2.07 Å
O ×1 at 0.6259 0.5132 0.6489; neighbours 1 V at 1.73 Å, 1 Fe at 1.96 Å, 1 Cu at 2.06 Å
O ×1 at 0.3754 0.4935 0.3540; neighbours 1 V at 1.71 Å, 1 Fe at 1.93 Å, 1 Cu at 2.27 Å
O ×1 at 0.6893 0.9459 0.1810; neighbours 1 V at 1.66 Å, 1 Fe at 2.01 Å, 1 Na at 2.84 Å
O ×1 at 0.3137 0.0547 0.8212; neighbours 1 V at 1.66 Å, 1 Fe at 2.00 Å
O ×1 at 0.9281 0.3434 0.7550; neighbours 1 V at 1.71 Å, 1 Fe at 1.90 Å, 1 Na at 3.01 Å
O ×1 at 0.0585 0.6597 0.2460; neighbours 1 V at 1.72 Å, 1 Fe at 1.91 Å, 1 Na at 2.71 Å
O ×1 at 0.4915 0.7780 0.8323; neighbours 1 V at 1.78 Å, 1 Cu at 1.97 Å, 1 Fe at 2.02 Å
O ×1 at 0.4974 0.2139 0.1611; neighbours 1 V at 1.78 Å, 1 Cu at 1.98 Å, 1 Fe at 2.01 Å
O ×1 at 0.8072 0.0102 0.7680; neighbours 1 V at 1.70 Å, 1 Cu at 1.92 Å, 1 Na at 2.43 Å
O ×1 at 0.1795 0.9931 0.2399; neighbours 1 V at 1.71 Å, 1 Cu at 1.91 Å, 1 Na at 2.40 Å
O ×1 at 0.9766 0.2753 0.2551; neighbours 1 V at 1.75 Å, 1 Cu at 1.95 Å, 1 Fe at 2.09 Å
O ×1 at 0.0162 0.7231 0.7380; neighbours 1 V at 1.74 Å, 1 Cu at 1.95 Å, 1 Fe at 2.10 Å
O ×1 at 0.7406 0.2012 0.4447; neighbours 1 V at 1.71 Å, 1 Fe at 2.02 Å, 2 Na at 2.33–2.98 Å
O ×1 at 0.2576 0.7992 0.5527; neighbours 1 V at 1.72 Å, 1 Fe at 2.04 Å, 2 Na at 2.40–2.55 Å
O ×1 at 0.7326 0.2885 0.9663; neighbours 1 V at 1.69 Å, 1 Fe at 1.92 Å
O ×1 at 0.2695 0.7207 0.0375; neighbours 1 V at 1.69 Å, 1 Fe at 1.92 Å
O ×1 at 0.8376 0.7254 0.9910; neighbours 1 V at 1.74 Å, 1 Fe at 1.99 Å, 1 Cu at 2.14 Å
O ×1 at 0.1627 0.2800 0.0121; neighbours 1 V at 1.76 Å, 1 Fe at 1.99 Å, 1 Cu at 2.00 Å
O ×1 at 0.8284 0.5202 0.4182; neighbours 2 V at 1.77–2.71 Å, 2 Fe at 1.99–2.07 Å
O ×1 at 0.1669 0.4707 0.5763; neighbours 1 V at 1.77 Å, 2 Fe at 1.98–2.08 Å
Volume 234.7 Å³ per formula unit, formation energy -38.80 eV per formula unit